Relaxed crystal structures (computed, from a machine-learned potential, ±3 kJ/mol per atom)

Ba2YCl7
Space group P2_1/c (No. 14), 40 atoms in the conventional cell
Cell: a = 6.763 Å, b = 15.424 Å, c = 10.443 Å, β = 90.63 °
Ba ×4 at 0.7361 0.2207 0.9505; neighbours 10 Cl at 3.06–3.95 Å
Ba ×4 at 0.7351 0.5610 0.8239; neighbours 10 Cl at 3.06–3.98 Å
Y ×4 at 0.7822 0.8733 0.7827; neighbours 7 Cl at 2.66–2.77 Å
Cl ×4 at 0.2908 0.1410 0.9678; neighbours 1 Y at 2.67 Å, 3 Ba at 3.26–3.95 Å
Cl ×4 at 0.9975 0.3962 0.9293; neighbours 1 Y at 2.71 Å, 3 Ba at 3.20–3.28 Å
Cl ×4 at 0.4881 0.3952 0.9154; neighbours 1 Y at 2.77 Å, 3 Ba at 3.19 Å
Cl ×4 at 0.1320 0.9303 0.8787; neighbours 1 Y at 2.71 Å, 2 Ba at 3.06 Å
Cl ×4 at 0.5097 0.7423 0.8027; neighbours 1 Y at 2.74 Å, 3 Ba at 3.13–3.19 Å
Cl ×4 at 0.0008 0.7271 0.7961; neighbours 1 Y at 2.70 Å, 3 Ba at 3.14–3.27 Å
Cl ×4 at 0.7050 0.0420 0.7868; neighbours 1 Y at 2.66 Å, 3 Ba at 3.19–3.98 Å
Volume 272.3 Å³ per formula unit, formation energy -2777 kJ/mol

BaY3Cl11
Space group P2_12_12_1 (No. 19), 60 atoms in the conventional cell
Cell: a = 7.215 Å, b = 8.340 Å, c = 31.002 Å
Ba ×4 at 0.7617 0.3735 0.2197; neighbours 6 Cl at 3.00–3.24 Å
Y ×4 at 0.7260 0.7608 0.0905; neighbours 6 Cl at 2.56–2.64 Å
Y ×4 at 0.7000 0.0915 0.9576; neighbours 6 Cl at 2.60–2.69 Å
Y ×4 at 0.7413 0.4963 0.8453; neighbours 6 Cl at 2.55–2.65 Å
Cl ×4 at 0.5483 0.5910 0.9132; neighbours 2 Y at 2.64 Å
Cl ×4 at 0.5571 0.0304 0.1118; neighbours 2 Y at 2.64 Å
Cl ×4 at 0.5642 0.6306 0.2812; neighbours 1 Y at 2.65 Å, 2 Ba at 3.10–3.20 Å
Cl ×4 at 0.5081 0.2904 0.0088; neighbours 2 Y at 2.64–2.68 Å
Cl ×4 at 0.5950 0.1118 0.4126; neighbours 2 Y at 2.63–2.65 Å
Cl ×4 at 0.6394 0.5110 0.5641; neighbours 2 Y at 2.60–2.63 Å
Cl ×4 at 0.5287 0.9477 0.7112; neighbours 1 Y at 2.65 Å, 2 Ba at 3.09–3.24 Å
Cl ×4 at 0.7792 0.7694 0.8092; neighbours 1 Y at 2.55 Å, 1 Ba at 3.03 Å
Cl ×4 at 0.7814 0.6795 0.1690; neighbours 1 Y at 2.56 Å, 1 Ba at 3.00 Å
Cl ×4 at 0.6751 0.8475 0.0093; neighbours 2 Y at 2.60–2.64 Å
Cl ×4 at 0.8286 0.7929 0.3770; neighbours 2 Y at 2.65–2.69 Å
Volume 466.4 Å³ per formula unit, formation energy -3811 kJ/mol